# Crystal structures (calculated, from a machine-learned potential, ±0.05 eV/atom)

### BaMg6Fe
Space group Amm2 (No. 38), 16 atoms in the conventional cell
Cell: a = 4.781 Å, b = 6.195 Å, c = 14.310 Å
Ba ×2 at 0.0000 0.5000 0.7176; neighbours 14 Mg at 3.39–4.42 Å, 2 Fe at 3.44 Å, 2 Ba at 4.78 Å
Mg ×4 at 0.5000 0.7446 0.5516; neighbours 1 Fe at 2.80 Å, 6 Mg at 2.97–3.16 Å, 2 Ba at 3.69 Å
Mg ×2 at 0.5000 0.0000 0.8122; neighbours 2 Fe at 3.29 Å, 4 Mg at 3.30 Å, 4 Ba at 4.14 Å
Mg ×4 at 0.0000 0.2491 0.9285; neighbours 2 Fe at 2.90 Å, 7 Mg at 2.97–3.30 Å, 2 Ba at 3.39–4.42 Å
Mg ×2 at 0.0000 0.0000 0.6192; neighbours 6 Mg at 3.03–3.14 Å, 2 Ba at 3.40 Å
Fe ×2 at 0.5000 0.5000 0.8902; neighbours 8 Mg at 2.80–3.29 Å, 2 Ba at 3.44 Å
Volume 211.9 Å³ per formula unit, formation energy 0.234 eV/atom

### Ti4Pd
Space group I4/mmm (No. 139), 10 atoms in the conventional cell
Cell: a = 2.941 Å, c = 19.228 Å
Ti ×4 at 0.0000 0.0000 0.4060; neighbours 4 Pd at 2.76 Å, 9 Ti at 2.84–3.62 Å
Ti ×4 at 0.5000 0.5000 0.3054; neighbours 12 Ti at 2.84–2.98 Å
Pd ×2 at 0.0000 0.0000 0.0000; neighbours 8 Ti at 2.76 Å, 4 Pd at 2.94 Å
Volume 83.2 Å³ per formula unit, formation energy -0.230 eV/atom

### Al3Mo8S16
Space group P-4m2 (No. 115), 27 atoms in the conventional cell
Cell: a = 6.959 Å, c = 9.836 Å
Al ×1 at 0.0000 0.0000 0.5000; neighbours 4 S at 2.14 Å
Al ×2 at 0.0000 0.5000 0.2464; neighbours 4 S at 2.27–2.30 Å
Mo ×4 at 0.0000 0.2988 0.8588; neighbours 6 S at 2.29–2.64 Å, 3 Mo at 2.80–2.87 Å
Mo ×4 at 0.5000 0.7882 0.3475; neighbours 6 S at 2.30–2.67 Å, 2 Mo at 2.87 Å
S ×4 at 0.0000 0.7520 0.6282; neighbours 1 Al at 2.14 Å, 3 Mo at 2.29 Å
S ×4 at 0.5000 0.2680 0.1113; neighbours 3 Mo at 2.35 Å
S ×4 at 0.0000 0.7696 0.1162; neighbours 1 Al at 2.27 Å, 3 Mo at 2.58–2.64 Å
S ×4 at 0.5000 0.2668 0.6164; neighbours 1 Al at 2.30 Å, 3 Mo at 2.60–2.67 Å
Volume 476.4 Å³ per formula unit, formation energy -0.916 eV/atom

### MnS2
Space group Fd-3m (No. 227), 48 atoms in the conventional cell, origin choice 2
Cell: a = 9.497 Å
Mn ×16 at 0.7500 0.2500 0.5000; neighbours 6 S at 2.34 Å
S ×32 at 0.2466 0.7466 0.7466; neighbours 3 Mn at 2.34 Å
Volume 53.5 Å³ per formula unit, formation energy -0.675 eV/atom